# Crystal structures (computed, ±5 kJ/mol per atom)

RbMg6Nb
Space group P-6m2 (No. 187), 8 atoms in the conventional cell
Cell: a = 6.573 Å, c = 5.141 Å
Rb ×1 at 0.6667 0.3333 0.5000; neighbours 12 Mg at 3.27–3.29 Å, 6 Nb at 4.58 Å, 2 Rb at 5.14 Å
Mg ×3 at 0.6396 0.8198 0.5000; neighbours 6 Mg at 3.02–3.22 Å, 2 Nb at 3.11 Å, 2 Rb at 3.29 Å
Mg ×3 at 0.3130 0.1565 0.0000; neighbours 8 Mg at 3.09–3.49 Å, 2 Rb at 3.27 Å, 2 Nb at 3.29 Å
Nb ×1 at 0.3333 0.6667 0.0000; neighbours 12 Mg at 3.11–3.29 Å, 6 Rb at 4.58 Å
Volume 192.4 Å³ per formula unit, formation energy 289 kJ/mol

RbMg14Nb
Space group P-6m2 (No. 187), 16 atoms in the conventional cell
Cell: a = 6.509 Å, c = 10.429 Å
Rb ×1 at 0.6667 0.3333 0.0000; neighbours 18 Mg at 3.26–4.51 Å
Mg ×3 at 0.6783 0.8392 0.0000; neighbours 10 Mg at 3.14–3.40 Å, 2 Rb at 3.26 Å
Mg ×3 at 0.6597 0.8298 0.5000; neighbours 10 Mg at 3.04–3.32 Å, 2 Nb at 3.25 Å
Mg ×6 at 0.8327 0.1673 0.2731; neighbours 1 Nb at 3.02 Å, 10 Mg at 3.04–3.40 Å, 1 Rb at 3.41 Å
Mg ×2 at 0.3333 0.6667 0.2394; neighbours 12 Mg at 3.16–3.28 Å, 3 Rb at 4.51 Å
Nb ×1 at 0.6667 0.3333 0.5000; neighbours 12 Mg at 3.02–3.25 Å
Volume 382.7 Å³ per formula unit, formation energy 338 kJ/mol
Same arrangement of atoms: RbMg14Mo, CsMg14Bi

MgNbRh2
Space group Fm-3m (No. 225), 16 atoms in the conventional cell
Cell: a = 6.232 Å
Mg ×4 at 0.0000 0.0000 0.0000; neighbours 8 Rh at 2.70 Å, 6 Nb at 3.12 Å
Nb ×4 at 0.0000 0.0000 0.5000; neighbours 8 Rh at 2.70 Å, 6 Mg at 3.12 Å
Rh ×8 at 0.2500 0.2500 0.7500; neighbours 4 Nb at 2.70 Å, 4 Mg at 2.70 Å, 6 Rh at 3.12 Å
Volume 60.5 Å³ per formula unit, formation energy −191 kJ/mol
Same arrangement of atoms: Hf2ReAl, Zr2RuOs, Dy2RuCu, NbCrTc2

MgNbRu2
Space group Fm-3m (No. 225), 16 atoms in the conventional cell
Cell: a = 6.212 Å
Mg ×4 at 0.0000 0.5000 0.5000; neighbours 8 Ru at 2.69 Å, 6 Nb at 3.11 Å
Nb ×4 at 0.0000 0.5000 0.0000; neighbours 8 Ru at 2.69 Å, 6 Mg at 3.11 Å
Ru ×8 at 0.2500 0.2500 0.7500; neighbours 4 Mg at 2.69 Å, 4 Nb at 2.69 Å, 6 Ru at 3.11 Å
Volume 59.9 Å³ per formula unit, formation energy −93 kJ/mol
Same arrangement of atoms: ScHfRu2, VMn2In, MgIr2Ge, Sm2IrAg